## Crystal structures of Na3NdTi2Nb2O12 (calculated, machine-learned potential, ±3 kcal/mol)

1) Pmc2_1, 229.4 Å³ per formula unit, relative energy 0.0 kcal/mol; a = 15.396 Å, b = 5.429 Å, c = 5.488 Å
   Na: 9 O at 2.33–3.05 Å
   Nd: 12 O at 2.39–3.18 Å
   Ti: 6 O at 1.85–2.11 Å
   Nb: 6 O at 1.86–2.12 Å
   O: 0 to 2 Ti at 1.85–2.11 Å, 0 to 4 Nd at 2.39–3.18 Å, 0 to 2 Nb at 1.86–2.12 Å, 0 to 3 Na at 2.33–3.05 Å

2) P1, 230.0 Å³ per formula unit, relative energy 3.5 kcal/mol; a = 5.434 Å, b = 5.484 Å, c = 7.719 Å, α = 90.0 °, β = 90.1 °, γ = 90.5 °
   Na: 9 to 10 O at 2.30–3.03 Å
   Nd: 12 O at 2.37–3.28 Å
   Ti: 6 O at 1.80–2.16 Å
   Nb: 6 O at 1.84–2.17 Å
   O: 1 Nb at 1.84–2.17 Å, 1 Ti at 1.80–2.16 Å, 1 to 4 Na at 2.30–3.03 Å, 0 to 2 Nd at 2.37–3.28 Å

---

## Crystal structures of Sr2NdNbO6 (±1.5 kcal/mol)

a) Pn-3, 146.9 Å³ per formula unit, energy above the lowest 0.0 kcal/mol; a = 8.377 Å; origin choice 2
   Sr (0.250, 0.250, 0.250): 12 O at 2.96 Å
   Sr (0.750, 0.750, 0.250): 8 O at 2.50–3.05 Å
   Nd (0.000, 0.000, 0.000): 6 O at 2.30 Å
   Nb (0.500, 0.500, 0.500): 6 O at 1.99 Å
   O (0.965, 0.043, 0.269): 1 Nb at 1.99 Å, 1 Nd at 2.30 Å, 3 Sr at 2.50–3.05 Å
b) Fm-3m, 151.4 Å³ per formula unit, energy above the lowest 18.0 kcal/mol; a = 8.461 Å
   Sr (0.250, 0.250, 0.750): 12 O at 2.99 Å
   Nd (0.000, 0.000, 0.000): 6 O at 2.26 Å
   Nb (0.500, 0.500, 0.500): 6 O at 1.97 Å
   O (0.233, 0.000, 0.500): 1 Nb at 1.97 Å, 1 Nd at 2.26 Å, 4 Sr at 2.99 Å

---

## Relaxed crystal structures (±0.05 eV/atom)

### KNdNb2O6
Space group Fm-3m (No. 225), 40 atoms in the conventional cell
Cell: a = 7.986 Å
K ×4 at 0.0000 0.0000 0.5000; neighbours 12 O at 2.82 Å
Nd ×4 at 0.0000 0.0000 0.0000; neighbours 12 O at 2.82 Å
Nb ×8 at 0.2500 0.7500 0.2500; neighbours 6 O at 2.00 Å
O ×24 at 0.2500 0.2500 0.0000; neighbours 2 Nb at 2.00 Å, 2 Nd at 2.82 Å, 2 K at 2.82 Å
Volume 127.3 Å³ per formula unit, formation energy −2.892 eV/atom

---

### Na3ZrSi2GePO12
Space group P1 (No. 1), 120 atoms in the conventional cell
Cell: a = 8.759 Å, b = 8.782 Å, c = 21.792 Å, α = 89.73 °, β = 89.63 °, γ = 60.10 °
Na: neighbours 6 to 8 O at 2.25–3.03 Å
Zr: neighbours 6 O at 1.95–2.22 Å
Si: neighbours 4 O at 1.60–1.67 Å
Ge: neighbours 6 O at 1.79–2.12 Å
P: neighbours 4 O at 1.52–1.55 Å
O: neighbours 0 to 1 P at 1.52–1.55 Å, 0 to 1 Zr at 1.95–2.22 Å, 0 to 3 Na at 2.25–3.03 Å, 0 to 1 Si at 1.60–1.67 Å, 0 to 1 Ge at 1.79–2.12 Å
Volume 242.2 Å³ per formula unit, formation energy −2.770 eV/atom

---

### Na4Al2GaSi3BrO12
Space group Cc (No. 9), 92 atoms in the conventional cell
Cell: a = 12.611 Å, b = 12.608 Å, c = 8.918 Å, β = 90.02 °
Na ×4 at 0.7458 0.5653 0.6821; neighbours 4 O at 2.29–3.05 Å, 1 Br at 2.83 Å
Na ×4 at 0.0693 0.2465 0.3110; neighbours 4 O at 2.29–2.96 Å, 1 Br at 2.84 Å
Na ×4 at 0.2482 0.4328 0.6842; neighbours 4 O at 2.31–3.01 Å, 1 Br at 2.84 Å
Na ×4 at 0.9365 0.7493 0.3226; neighbours 4 O at 2.30–2.95 Å, 1 Br at 2.84 Å
Al ×4 at 0.9985 0.9973 0.7501; neighbours 4 O at 1.74 Å
Al ×4 at 0.1257 0.3756 0.9972; neighbours 4 O at 1.74 Å
Ga ×4 at 0.8758 0.3744 0.5026; neighbours 4 O at 1.81 Å
Si ×4 at 0.1232 0.1249 0.9975; neighbours 4 O at 1.62 Å
Si ×4 at 0.0019 0.5026 0.7499; neighbours 4 O at 1.62 Å
Si ×4 at 0.3750 0.6232 0.5026; neighbours 4 O at 1.62 Å
Br ×4 at 0.7501 0.7492 0.5002; neighbours 4 Na at 2.83 Å
O ×4 at 0.7418 0.6034 0.9341; neighbours 1 Si at 1.62 Å, 1 Ga at 1.82 Å, 1 Na at 2.30 Å
O ×4 at 0.6037 0.4519 0.6406; neighbours 1 Si at 1.62 Å, 1 Al at 1.74 Å, 2 Na at 2.32–2.96 Å
O ×4 at 0.8977 0.4670 0.6559; neighbours 1 Si at 1.62 Å, 1 Ga at 1.82 Å, 1 Na at 2.29 Å
O ×4 at 0.1038 0.2454 0.0541; neighbours 1 Si at 1.62 Å, 1 Al at 1.74 Å, 2 Na at 2.33–2.95 Å
O ×4 at 0.9556 0.1069 0.3630; neighbours 1 Si at 1.62 Å, 1 Al at 1.74 Å, 1 Na at 2.32 Å
O ×4 at 0.9691 0.3954 0.3506; neighbours 1 Si at 1.62 Å, 1 Ga at 1.81 Å, 1 Na at 2.29 Å
O ×4 at 0.2559 0.3942 0.9391; neighbours 1 Si at 1.62 Å, 1 Al at 1.74 Å, 1 Na at 2.33 Å
O ×4 at 0.3941 0.5392 0.6374; neighbours 1 Si at 1.62 Å, 1 Al at 1.74 Å, 1 Na at 2.31 Å
O ×4 at 0.1005 0.5393 0.6460; neighbours 1 Si at 1.62 Å, 1 Al at 1.74 Å, 1 Na at 2.32 Å
O ×4 at 0.8940 0.7596 0.0728; neighbours 1 Si at 1.62 Å, 1 Ga at 1.82 Å, 1 Na at 2.30 Å
O ×4 at 0.0426 0.8972 0.3595; neighbours 1 Si at 1.62 Å, 1 Al at 1.74 Å, 2 Na at 2.32–3.05 Å
O ×4 at 0.0412 0.5984 0.3473; neighbours 1 Si at 1.62 Å, 1 Al at 1.74 Å, 2 Na at 2.33–3.01 Å
Volume 354.5 Å³ per formula unit, formation energy −2.901 eV/atom

---

### Rh2CdGa
Space group Fm-3m (No. 225), 16 atoms in the conventional cell
Cell: a = 6.165 Å
Cd ×4 at 0.5000 0.5000 0.5000; neighbours 8 Rh at 2.67 Å, 6 Ga at 3.08 Å
Ga ×4 at 0.0000 0.0000 0.0000; neighbours 8 Rh at 2.67 Å, 6 Cd at 3.08 Å
Rh ×8 at 0.7500 0.7500 0.2500; neighbours 4 Ga at 2.67 Å, 4 Cd at 2.67 Å, 6 Rh at 3.08 Å
Volume 58.6 Å³ per formula unit, formation energy −0.468 eV/atom

---

### Na5Sc3NbSiP5O24
Space group P1 (No. 1), 117 atoms in the conventional cell
Cell: a = 8.880 Å, b = 8.885 Å, c = 21.919 Å, α = 89.85 °, β = 89.82 °, γ = 60.03 °
Na: neighbours 6 to 8 O at 2.28–3.04 Å
Sc: neighbours 6 O at 1.96–2.20 Å
Nb: neighbours 6 O at 1.85–2.04 Å
Si: neighbours 4 O at 1.57–1.70 Å
P: neighbours 4 O at 1.50–1.59 Å
O: neighbours 0 to 1 P at 1.50–1.59 Å, 0 to 1 Sc at 1.96–2.20 Å, 0 to 3 Na at 2.28–3.04 Å, 0 to 1 Si at 1.57–1.70 Å, 0 to 1 Nb at 1.85–2.04 Å
Volume 499.4 Å³ per formula unit, formation energy −2.949 eV/atom

---

### Ba6Te10Br2O25
Space group Aea2 (No. 41), 344 atoms in the conventional cell
Cell: a = 11.379 Å, b = 30.986 Å, c = 18.240 Å
Ba ×4 at 0.0000 0.0000 0.5175; neighbours 10 O at 2.82–3.45 Å, 1 Br at 3.39 Å
Ba ×4 at 0.0000 0.0000 0.0101; neighbours 8 O at 2.77–3.13 Å, 1 Br at 3.32 Å
Ba ×8 at 0.2455 0.2530 0.4799; neighbours 9 O at 2.75–3.12 Å, 1 Br at 3.47 Å
Ba ×8 at 0.2588 0.8939 0.5801; neighbours 9 O at 2.66–3.45 Å
Ba ×8 at 0.2517 0.6100 0.5734; neighbours 8 O at 2.64–2.94 Å
Ba ×8 at 0.0007 0.3609 0.4191; neighbours 9 O at 2.66–3.15 Å
Ba ×8 at 0.4964 0.3565 0.4205; neighbours 9 O at 2.68–3.34 Å
Te ×8 at 0.0111 0.0854 0.2136; neighbours 4 O at 1.85–2.41 Å
Te ×8 at 0.4945 0.0801 0.2084; neighbours 4 O at 1.84–2.29 Å
Te ×8 at 0.2334 0.8443 0.7820; neighbours 3 O at 1.85–1.93 Å
Te ×8 at 0.2441 0.1678 0.2916; neighbours 4 O at 1.85–2.43 Å
Te ×8 at 0.0057 0.6920 0.5946; neighbours 3 O at 1.84–1.96 Å
Te ×8 at 0.4987 0.6941 0.5980; neighbours 4 O at 1.84–2.42 Å
Te ×8 at 0.2576 0.9438 0.9042; neighbours 4 O at 1.85–2.42 Å
Te ×8 at 0.2483 0.0572 0.4005; neighbours 4 O at 1.84–2.29 Å
Te ×8 at 0.2553 0.0059 0.1919; neighbours 4 O at 1.83–2.34 Å
Te ×8 at 0.5002 0.2464 0.3161; neighbours 4 O at 1.84–2.35 Å
Br ×8 at 0.2535 0.7494 0.6698; neighbours 1 Ba at 3.47 Å
Br ×4 at 0.0000 0.0000 0.8281; neighbours 1 Ba at 3.32 Å
Br ×4 at 0.5000 0.0000 0.8318; neighbours 1 Ba at 3.39 Å
O ×8 at 0.1237 0.8257 0.5432; neighbours 1 Te at 1.84 Å, 3 Ba at 2.70–2.94 Å
O ×8 at 0.3809 0.8251 0.5372; neighbours 1 Te at 1.84 Å, 3 Ba at 2.66–2.85 Å
O ×8 at 0.1244 0.6766 0.5306; neighbours 1 Te at 1.85 Å, 3 Ba at 2.64–2.94 Å
O ×8 at 0.3798 0.6785 0.5343; neighbours 1 Te at 1.85 Å, 3 Ba at 2.67–2.89 Å
O ×8 at 0.1303 0.4277 0.4611; neighbours 1 Te at 1.85 Å, 3 Ba at 2.66–2.83 Å
O ×8 at 0.3748 0.4268 0.4682; neighbours 1 Te at 1.85 Å, 3 Ba at 2.73–2.82 Å
O ×8 at 0.1279 0.0756 0.4606; neighbours 1 Te at 1.84 Å, 3 Ba at 2.68–2.95 Å
O ×8 at 0.3710 0.0711 0.4630; neighbours 1 Te at 1.85 Å, 3 Ba at 2.69–2.78 Å
O ×8 at 0.0045 0.7494 0.5493; neighbours 2 Te at 1.96 Å, 2 Ba at 3.11 Å
O ×8 at 0.2413 0.0005 0.4511; neighbours 2 Te at 1.95–1.99 Å, 2 Ba at 3.00–3.13 Å
O ×8 at 0.0169 0.1138 0.1236; neighbours 1 Te at 1.86 Å, 2 Ba at 2.83–3.05 Å
O ×8 at 0.4706 0.1196 0.1341; neighbours 2 Te at 1.84–2.42 Å, 2 Ba at 2.74–3.45 Å
O ×8 at 0.2668 0.3680 0.3730; neighbours 2 Te at 1.85–2.42 Å, 2 Ba at 2.78–3.15 Å
O ×8 at 0.2735 0.1279 0.3662; neighbours 2 Te at 1.87–2.29 Å, 2 Ba at 2.78–3.34 Å
O ×8 at 0.1219 0.9472 0.6656; neighbours 2 Te at 1.85–2.34 Å, 2 Ba at 2.76–3.45 Å
O ×8 at 0.3349 0.9834 0.6182; neighbours 1 Te at 1.83 Å, 2 Ba at 2.77–2.99 Å
O ×8 at 0.1736 0.0634 0.1965; neighbours 2 Te at 2.00 Å, 1 Ba at 2.82 Å
O ×8 at 0.3742 0.0364 0.1405; neighbours 2 Te at 1.90–2.29 Å, 2 Ba at 2.89–2.94 Å
O ×8 at 0.0967 0.2864 0.3754; neighbours 1 Te at 1.85 Å, 2 Ba at 2.67–2.75 Å
O ×8 at 0.4080 0.2789 0.3776; neighbours 1 Te at 1.84 Å, 2 Ba at 2.72–2.75 Å
O ×8 at 0.1451 0.2027 0.3461; neighbours 2 Te at 1.85–2.35 Å, 2 Ba at 2.84–3.11 Å
O ×8 at 0.3888 0.1957 0.3208; neighbours 2 Te at 1.94–2.02 Å, 1 Ba at 2.81 Å
O ×8 at 0.3241 0.8786 0.7208; neighbours 2 Te at 1.86–2.41 Å, 1 Ba at 2.71 Å
O ×8 at 0.0891 0.8764 0.7716; neighbours 2 Te at 1.93–2.07 Å, 1 Ba at 2.91 Å
O ×8 at 0.0632 0.1269 0.2785; neighbours 2 Te at 1.85–2.43 Å, 1 Ba at 2.75 Å
Volume 803.9 Å³ per formula unit, formation energy −1.883 eV/atom

---

## Crystal structures of Ba2MgCu2NdNbO8 (±2 kcal/mol)

a) P4/mmm, 214.7 Å³ per formula unit, energy above the lowest 32.8 kcal/mol; a = 4.030 Å, c = 13.221 Å
   Ba (0.500, 0.500, 0.754): 8 O at 2.72–3.13 Å
   Nd (0.500, 0.500, 0.500): 8 O at 2.52 Å
   Mg (0.500, 0.500, 0.000): 4 O at 2.01 Å
   Nb (0.000, 0.000, 0.000): 6 O at 1.95–2.01 Å
   Cu (0.000, 0.000, 0.389): 4 O at 2.02 Å
   O (0.500, 0.000, 0.615): 2 Cu at 2.02 Å, 2 Nd at 2.52 Å, 2 Ba at 2.72 Å
   O (0.000, 0.500, 0.000): 2 Mg at 2.01 Å, 2 Nb at 2.01 Å
   O (0.000, 0.000, 0.148): 1 Nb at 1.95 Å, 4 Ba at 3.13 Å
b) Amm2, 213.2 Å³ per formula unit, energy above the lowest 0.0 kcal/mol; a = 11.655 Å, b = 5.894 Å, c = 6.206 Å
   Ba (0.304, 0.000, 0.428): 11 O at 2.60–3.57 Å
   Nd (0.000, 0.000, 0.625): 8 O at 2.34–2.77 Å
   Mg (0.000, 0.000, 0.182): 4 O at 2.03 Å
   Nb (0.500, 0.000, 0.938): 6 O at 1.87–2.43 Å
   Cu (0.817, 0.000, 0.924): 3 O at 1.93–1.95 Å
   O (0.114, 0.228, 0.299): 1 Cu at 1.95 Å, 1 Mg at 2.03 Å, 2 Nd at 2.34–2.77 Å, 2 Ba at 2.71–3.57 Å
   O (0.500, 0.242, 0.745): 2 Nb at 1.87–2.43 Å, 4 Ba at 2.97–3.33 Å
   O (0.658, 0.000, 0.016): 1 Nb at 1.91 Å, 1 Cu at 1.93 Å, 3 Ba at 2.60–3.03 Å

---

## Crystal structures of K2Na2MgNd2Nb2O10 (±7 meV/atom)

1) P1, 281.1 Å³ per formula unit, energy above the lowest 25 meV/atom
   K: 7 to 8 O at 2.65–3.47 Å
   Na: 5 O at 2.19–2.73 Å
   Nd: 7 to 8 O at 2.36–3.12 Å
   Mg: 4 O at 1.95–2.06 Å
   Nb: 5 O at 1.88–2.24 Å
   O: 0 to 1 Mg at 1.95–2.06 Å, 1 Nb at 1.88–2.24 Å, 1 Na at 2.19–2.73 Å, 0 to 2 Nd at 2.36–3.12 Å, 0 to 4 K at 2.65–3.47 Å
2) Pm, 336.3 Å³ per formula unit, energy above the lowest 0 meV/atom
   K: 7 O at 2.55–3.44 Å
   Na: 4 O at 2.25–2.31 Å
   Nd: 8 O at 2.42–2.51 Å
   Mg: 1 O at 1.98 Å
   Nb: 5 O at 1.80–1.97 Å
   O: 1 Nb at 1.80–1.97 Å, 0 to 1 Na at 2.25–2.31 Å, 0 to 2 Nd at 2.42–2.51 Å, 1 to 3 K at 2.55–3.44 Å, 0 to 1 Mg at 1.98 Å
3) P1, 286.0 Å³ per formula unit, energy above the lowest 22 meV/atom
   K: 7 to 8 O at 2.57–3.46 Å
   Na: 4 to 5 O at 2.21–2.60 Å
   Nd: 7 to 8 O at 2.33–3.07 Å
   Mg: 3 O at 1.95–2.01 Å
   Nb: 5 O at 1.87–2.15 Å
   O: 1 Nb at 1.87–2.15 Å, 0 to 1 Na at 2.21–2.60 Å, 0 to 2 Nd at 2.33–3.07 Å, 0 to 4 K at 2.57–3.46 Å, 0 to 1 Mg at 1.95–2.01 Å
4) P1, 275.3 Å³ per formula unit, energy above the lowest 29 meV/atom
   K: 8 to 9 O at 2.54–3.55 Å
   Na: 5 to 6 O at 2.16–3.04 Å
   Nd: 8 O at 2.42–2.70 Å
   Mg: 4 O at 2.08–2.12 Å
   Nb: 5 O at 1.83–2.02 Å
   O: 1 Nb at 1.83–2.02 Å, 1 to 2 Na at 2.16–3.04 Å, 0 to 2 Nd at 2.42–2.70 Å, 0 to 4 K at 2.54–3.55 Å, 0 to 1 Mg at 2.08–2.12 Å

---

## Relaxed crystal structures (±0.05 eV/atom)

### Sr2Cu2NdNbO8
Space group Ima2 (No. 46), 56 atoms in the conventional cell
Cell: a = 23.210 Å, b = 5.471 Å, c = 5.478 Å
Sr ×8 at 0.3490 0.0015 0.7424
Nd ×4 at 0.5000 0.5000 0.2510
Nb ×4 at 0.2500 0.5052 0.7319
Cu ×8 at 0.4279 0.9998 0.2502
O ×4 at 0.7500 0.1838 0.5698
O ×8 at 0.4348 0.7519 0.9986
O ×8 at 0.3331 0.0014 0.2619
O ×8 at 0.5648 0.7517 0.5024
O ×4 at 0.2500 0.1816 0.9363
Volume 173.9 Å³ per formula unit, formation energy -2.649 eV/atom

### Ti4NiAl11
Space group P4mm (No. 99), 16 atoms in the conventional cell
Cell: a = 3.887 Å, c = 16.229 Å
Ti ×1 at 0.0000 0.0000 0.3799
Ti ×1 at 0.5000 0.5000 0.8873
Ti ×1 at 0.5000 0.5000 0.1205
Ti ×1 at 0.0000 0.0000 0.6190
Al ×2 at 0.0000 0.5000 0.0093
Al ×2 at 0.5000 0.0000 0.4981
Al ×2 at 0.5000 0.0000 0.2398
Al ×2 at 0.0000 0.5000 0.7532
Al ×1 at 0.5000 0.5000 0.6253
Al ×1 at 0.5000 0.5000 0.3658
Al ×1 at 0.0000 0.0000 0.8800
Ni ×1 at 0.0000 0.0000 0.1217
Volume 245.2 Å³ per formula unit, formation energy -0.398 eV/atom
Same arrangement of atoms: Hf4ZnGa11, Ti4ZnAl11